Crystal structures (computed, ±0.03 eV/atom)

KBe2BO3F2
Space group R32 (No. 155), 27 atoms in the conventional cell
Cell: a = 4.412 Å, c = 18.412 Å
K ×3 at 0.0000 0.0000 0.0000; neighbours 6 F at 2.73 Å, 6 O at 3.43 Å
Be ×6 at 0.0000 0.0000 0.1980; neighbours 1 F at 1.52 Å, 3 O at 1.63 Å
B ×3 at 0.3333 0.6667 0.1667; neighbours 3 O at 1.37 Å
O ×9 at 0.3333 0.3569 0.1667; neighbours 1 B at 1.37 Å, 2 Be at 1.63 Å, 2 K at 3.43 Å
F ×6 at 0.0000 0.0000 0.2803; neighbours 1 Be at 1.52 Å, 3 K at 2.73 Å
Volume 103.5 Å³ per formula unit, formation energy -3.157 eV/atom

---

Eu3WCl3O6
Space group P6_3/m (No. 176), 26 atoms in the conventional cell
Cell: a = 9.104 Å, c = 5.255 Å
Eu ×6 at 0.5954 0.6861 0.2500; neighbours 6 O at 2.34–2.57 Å, 4 Cl at 2.88–2.96 Å
W ×2 at 0.6667 0.3333 0.2500; neighbours 6 O at 1.92 Å
Cl ×6 at 0.8087 0.0492 0.2500; neighbours 4 Eu at 2.88–2.96 Å
O ×12 at 0.8415 0.3637 0.4843; neighbours 1 W at 1.92 Å, 3 Eu at 2.34–2.57 Å
Volume 188.6 Å³ per formula unit, formation energy -2.912 eV/atom
Same arrangement of atoms: Ce3WCl3O6, Pr3TaCl3O6

---

FeO2
Space group P6_3/mmc (No. 194), 6 atoms in the conventional cell
Cell: a = 2.811 Å, c = 9.597 Å
Fe ×2 at 0.0000 0.0000 0.0000; neighbours 6 O at 1.88 Å
O ×4 at 0.6667 0.3333 0.9003; neighbours 3 Fe at 1.88 Å
Volume 32.8 Å³ per formula unit, formation energy -1.142 eV/atom
Same arrangement of atoms: MnO2, SnO2, MoO2, NiO2

---

Ba2LuReO6
Space group Fm-3m (No. 225), 40 atoms in the conventional cell
Cell: a = 8.285 Å
Ba ×8 at 0.7500 0.2500 0.7500; neighbours 12 O at 2.93 Å
Lu ×4 at 0.0000 0.5000 0.5000; neighbours 6 O at 2.18 Å
Re ×4 at 0.5000 0.0000 0.0000; neighbours 6 O at 1.97 Å
O ×24 at 0.0000 0.2627 0.0000; neighbours 1 Re at 1.97 Å, 1 Lu at 2.18 Å, 4 Ba at 2.93 Å
Volume 142.2 Å³ per formula unit, formation energy -2.960 eV/atom
Same arrangement of atoms: Ba2ScIrO6, Na2LiInCl6, Sn2OsMoO6, Cs2NaDyCl6